# Crystal structure (calculated, machine-learned potential, ±5 kJ/mol per atom)

Ta2H
Space group P-4m2 (No. 115), 3 atoms in the conventional cell
Cell: a = 3.360 Å, c = 3.406 Å
Ta ×2 at 0.0000 0.5000 0.7586
H ×1 at 0.0000 0.0000 0.5000
Volume 38.5 Å³ per formula unit, formation energy -39 kJ/mol